## Relaxed crystal structures (calculated, machine-learned potential, ±0.03 eV per atom)

### Mg3Bi2O7
Space group P2_1 (No. 4), 24 atoms in the conventional cell
Cell: a = 5.384 Å, b = 5.468 Å, c = 10.296 Å, β = 104.68 °
Mg ×2 at 0.7824 0.7495 0.5016; neighbours 4 O at 1.96–2.05 Å
Mg ×2 at 0.9659 0.8211 0.9157; neighbours 5 O at 2.03–2.17 Å
Mg ×2 at 0.5436 0.8196 0.0862; neighbours 5 O at 2.04–2.18 Å
Bi ×2 at 0.1312 0.7570 0.2794; neighbours 5 O at 2.10–2.46 Å
Bi ×2 at 0.6324 0.2579 0.2712; neighbours 6 O at 2.06–2.15 Å
O ×2 at 0.6178 0.6763 0.9150; neighbours 3 Mg at 2.03–2.13 Å, 1 Bi at 2.09 Å
O ×2 at 0.8055 0.1789 0.9089; neighbours 3 Mg at 2.04–2.13 Å, 1 Bi at 2.10 Å
O ×2 at 0.2212 0.0338 0.8279; neighbours 2 Mg at 2.06–2.17 Å, 2 Bi at 2.08–2.29 Å
O ×2 at 0.1266 0.5502 0.8262; neighbours 2 Mg at 2.05–2.18 Å, 2 Bi at 2.15–2.22 Å
O ×2 at 0.6882 0.8625 0.6673; neighbours 1 Mg at 2.00 Å, 2 Bi at 2.06–2.37 Å
O ×2 at 0.1298 0.9063 0.5527; neighbours 2 Mg at 2.00–2.05 Å, 1 Bi at 2.10 Å
O ×2 at 0.5770 0.9069 0.3391; neighbours 1 Mg at 1.96 Å, 2 Bi at 2.09–2.46 Å
Volume 146.6 Å³ per formula unit, formation energy -23.80 eV per formula unit

---

### MgBi3O7
Space group P2_1 (No. 4), 44 atoms in the conventional cell
Cell: a = 5.254 Å, b = 10.520 Å, c = 10.763 Å, β = 91.73 °
Mg ×2 at 0.7745 0.2656 0.3969; neighbours 6 O at 2.02–2.45 Å
Mg ×2 at 0.2623 0.7300 0.1104; neighbours 5 O at 1.93–2.26 Å
Bi ×2 at 0.2522 0.0018 0.8853; neighbours 7 O at 2.16–2.85 Å
Bi ×2 at 0.7577 0.0345 0.6411; neighbours 6 O at 2.16–2.73 Å
Bi ×2 at 0.2759 0.2567 0.6312; neighbours 6 O at 2.01–2.23 Å
Bi ×2 at 0.7806 0.7191 0.8491; neighbours 6 O at 2.03–2.22 Å
Bi ×2 at 0.7294 0.5168 0.6022; neighbours 7 O at 2.07–2.68 Å
Bi ×2 at 0.2084 0.4711 0.8991; neighbours 6 O at 2.13–2.76 Å
O ×2 at 0.4864 0.8952 0.2919; neighbours 3 Bi at 2.07–2.76 Å
O ×2 at 0.0318 0.0587 0.2470; neighbours 3 Bi at 2.07–2.22 Å
O ×2 at 0.5101 0.1394 0.7633; neighbours 1 Mg at 2.02 Å, 3 Bi at 2.18–2.40 Å
O ×2 at 0.0420 0.8212 0.7556; neighbours 1 Mg at 2.02 Å, 2 Bi at 2.03–2.59 Å
O ×2 at 0.9607 0.8908 0.4580; neighbours 3 Bi at 2.09–2.73 Å, 1 Mg at 2.45 Å
O ×2 at 0.4697 0.1679 0.2972; neighbours 2 Bi at 2.09–2.20 Å, 1 Mg at 2.16 Å
O ×2 at 0.0136 0.2085 0.7556; neighbours 3 Bi at 2.01–2.85 Å, 1 Mg at 2.09 Å
O ×2 at 0.6363 0.9025 0.8932; neighbours 3 Bi at 2.13–2.46 Å
O ×2 at 0.4553 0.1407 0.0174; neighbours 3 Bi at 2.09–2.65 Å, 1 Mg at 2.26 Å
O ×2 at 0.9431 0.6459 0.5042; neighbours 3 Bi at 2.07–2.54 Å, 1 Mg at 2.20 Å
O ×2 at 0.4315 0.6777 0.4712; neighbours 1 Mg at 2.03 Å, 3 Bi at 2.09–2.68 Å
O ×2 at 0.8571 0.3902 0.9561; neighbours 1 Mg at 1.93 Å, 2 Bi at 2.14–2.16 Å
O ×2 at 0.5829 0.4340 0.4381; neighbours 1 Mg at 2.09 Å, 2 Bi at 2.09–2.23 Å
O ×2 at 0.0434 0.6313 0.9867; neighbours 1 Mg at 2.02 Å, 3 Bi at 2.13–2.51 Å
Volume 148.6 Å³ per formula unit, formation energy -14.41 eV per formula unit